Polymorphs of NH3 (calculated, machine-learned potential, ±3 kJ/mol)

a) P2_13, 31.2 Å³ per formula unit, energy above the lowest 0.0 kJ/mol
   H: 1 N at 1.02 Å
   N: 3 H at 1.02 Å
b) P2_13, 31.2 Å³ per formula unit, energy above the lowest 0.0 kJ/mol
   H: 1 N at 1.02 Å
   N: 3 H at 1.02 Å
c) P2_12_12_1, 29.2 Å³ per formula unit, energy above the lowest 1.2 kJ/mol
   H: 1 N at 1.02 Å
   H: 1 N at 1.02 Å
   H: 1 N at 1.02 Å
   N: 3 H at 1.02 Å


Polymorphs of H12SiN2O4F6 (±16 kJ/mol)

a) C2/c, 282.3 Å³ per formula unit, energy above the lowest 1019.4 kJ/mol; a = 17.748 Å, b = 6.757 Å, c = 11.040 Å, β = 121.5 °
   Si: 2 F at 1.61 Å
   H: 0 to 1 O at 0.97 Å, 0 to 1 F at 0.97–0.99 Å, 0 to 1 N at 1.04 Å
   N: 1 H at 1.04 Å, 1 O at 1.20 Å
   O: 0 to 1 N at 1.20 Å, 0 to 2 H at 0.97 Å
   F: 0 to 1 Si at 1.61 Å, 0 to 1 H at 0.97–0.99 Å
b) C2/c, 195.0 Å³ per formula unit, energy above the lowest 0.0 kJ/mol; a = 13.279 Å, b = 7.262 Å, c = 10.349 Å, β = 128.6 °
   Si: 6 F at 1.68 Å
   H: 0 to 1 N at 1.02 Å, 0 to 1 O at 0.97–0.99 Å
   N: 3 H at 1.02 Å, 1 O at 1.40 Å
   O: 1 to 2 H at 0.97–0.99 Å, 0 to 1 N at 1.40 Å
   F: 1 Si at 1.68 Å


Crystal structures (±1.5 kcal/mol per atom)

SrH2N2O5
Space group P2_1 (No. 4), 40 atoms in the conventional cell
Cell: a = 4.459 Å, b = 8.881 Å, c = 12.490 Å, β = 99.09 °
Sr ×2 at 0.3771 0.7759 0.4220; neighbours 7 O at 2.53–2.81 Å
Sr ×2 at 0.5705 0.5020 0.9287; neighbours 9 O at 2.56–2.74 Å
H ×2 at 0.4070 0.5738 0.2173; neighbours 1 O at 0.97 Å
H ×2 at 0.3458 0.4714 0.3081; neighbours 1 O at 0.98 Å
H ×2 at 0.3516 0.8876 0.8299; neighbours 1 O at 0.98 Å
H ×2 at 0.8983 0.5119 0.1824; neighbours 1 O at 0.97 Å
N ×2 at 0.0264 0.7627 0.0176; neighbours 2 O at 1.25 Å
N ×2 at 0.0279 0.0143 0.4970; neighbours 2 O at 1.25 Å
N ×2 at 0.4973 0.6850 0.6902; neighbours 2 O at 1.26 Å
N ×2 at 0.0800 0.3793 0.7338; neighbours 2 O at 1.24–1.26 Å
O ×2 at 0.1203 0.1397 0.5362; neighbours 1 N at 1.26 Å, 2 Sr at 2.53–2.65 Å
O ×2 at 0.0140 0.4626 0.8067; neighbours 1 N at 1.24 Å, 2 Sr at 2.70–2.72 Å
O ×2 at 0.3584 0.3471 0.7425; neighbours 1 N at 1.26 Å, 2 Sr at 2.60–2.74 Å
O ×2 at 0.2489 0.4925 0.5040; neighbours 1 N at 1.25 Å, 2 Sr at 2.62–2.81 Å
O ×2 at 0.4986 0.2144 0.2113; neighbours 1 N at 1.26 Å, 1 Sr at 2.56 Å
O ×2 at 0.5345 0.2987 0.3706; neighbours 1 N at 1.26 Å, 1 Sr at 2.57 Å
O ×2 at 0.2964 0.9839 0.8597; neighbours 2 H at 0.97 Å, 1 Sr at 2.62 Å
O ×2 at 0.1082 0.6338 0.9930; neighbours 1 N at 1.25 Å, 2 Sr at 2.61–2.67 Å
O ×2 at 0.7444 0.7782 0.0097; neighbours 1 N at 1.25 Å, 2 Sr at 2.62–2.72 Å
O ×2 at 0.7271 0.0647 0.7286; neighbours 2 H at 0.97 Å, 1 Sr at 2.65 Å
Volume 122.1 Å³ per formula unit, formation energy -267 kcal/mol

Sr2H3NO6
Space group P-62m (No. 189), 12 atoms in the conventional cell
Cell: a = 6.562 Å, c = 3.536 Å
Sr ×2 at 0.6667 0.3333 0.5000; neighbours 9 O at 2.61–2.78 Å
H ×3 at 0.6924 0.6924 0.0000; neighbours 1 O at 0.96 Å
N ×1 at 0.0000 0.0000 0.5000; neighbours 3 O at 1.25 Å
O ×3 at 0.1903 0.1903 0.5000; neighbours 1 N at 1.25 Å, 2 Sr at 2.78 Å
O ×3 at 0.5456 0.5456 0.0000; neighbours 1 H at 0.96 Å, 4 Sr at 2.61 Å
Volume 131.8 Å³ per formula unit, formation energy -483 kcal/mol

ThH10N4O17
Space group Fdd2 (No. 43), 256 atoms in the conventional cell
Cell: a = 11.068 Å, b = 22.612 Å, c = 10.499 Å
Th ×8 at 0.7500 0.2500 0.7506; neighbours 11 O at 2.40–2.61 Å
H ×16 at 0.6885 0.3816 0.8091; neighbours 1 O at 0.97 Å
H ×16 at 0.8280 0.3761 0.8417; neighbours 1 O at 0.99 Å
H ×16 at 0.9371 0.4341 0.9696; neighbours 1 O at 0.97 Å
H ×16 at 0.9752 0.1115 0.4097; neighbours 1 O at 0.97 Å
H ×16 at 0.9819 0.4659 0.7846; neighbours 1 O at 0.99 Å
N ×16 at 0.7665 0.0046 0.5514; neighbours 3 O at 1.21–1.28 Å
N ×16 at 0.7988 0.1732 0.5217; neighbours 3 O at 1.21–1.28 Å
O ×16 at 0.5503 0.2959 0.8395; neighbours 1 N at 1.26 Å, 1 Th at 2.61 Å
O ×16 at 0.6919 0.1864 0.5573; neighbours 1 N at 1.28 Å, 1 Th at 2.57 Å
O ×16 at 0.7115 0.4592 0.0068; neighbours 1 N at 1.28 Å, 1 Th at 2.52 Å
O ×16 at 0.7445 0.1460 0.8156; neighbours 2 H at 0.97 Å, 1 Th at 2.45 Å
O ×8 at 0.7500 0.2500 0.9792; neighbours 2 H at 0.99 Å, 1 Th at 2.40 Å
O ×16 at 0.8177 0.1418 0.4301; neighbours 1 N at 1.21 Å
O ×16 at 0.8760 0.0068 0.5547; neighbours 1 N at 1.21 Å
O ×16 at 0.8829 0.1952 0.5877; neighbours 1 N at 1.26 Å, 1 Th at 2.57 Å
O ×16 at 0.9535 0.4122 0.8921; neighbours 2 H at 0.97 Å
Volume 328.4 Å³ per formula unit, formation energy -769 kcal/mol

TlH6N3O12
Space group R-3 (No. 148), 132 atoms in the conventional cell
Cell: a = 11.722 Å, c = 10.652 Å
Tl ×6 at 0.0000 0.0000 0.7605; neighbours 9 O at 2.27–2.62 Å
H ×18 at 0.1905 0.2366 0.6556; neighbours 1 O at 0.98 Å
H ×18 at 0.0610 0.1993 0.5828; neighbours 1 O at 0.97 Å
N ×18 at 0.1197 0.4406 0.5418; neighbours 3 O at 1.23–1.28 Å
O ×18 at 0.0266 0.3551 0.6023; neighbours 1 N at 1.23 Å
O ×18 at 0.8214 0.8957 0.8910; neighbours 1 N at 1.28 Å, 1 Tl at 2.29 Å
O ×18 at 0.1819 0.4131 0.4654; neighbours 1 N at 1.24 Å, 1 Tl at 2.62 Å
O ×18 at 0.1124 0.1625 0.6177; neighbours 2 H at 0.97 Å, 1 Tl at 2.27 Å
Volume 211.3 Å³ per formula unit, formation energy -337 kcal/mol


Crystal structures (±1.2 kcal/mol per atom)

### H6PNO2
Space group Cmme (No. 67), 40 atoms in the conventional cell
Cell: a = 7.398 Å, b = 11.504 Å, c = 3.898 Å
P ×4 at 0.0000 0.7500 0.5599; neighbours 2 H at 1.40 Å, 2 O at 1.51 Å
H ×16 at 0.6687 0.9482 0.8481; neighbours 1 N at 1.03 Å
H ×8 at 0.8514 0.7500 0.7832; neighbours 1 P at 1.40 Å
N ×4 at 0.7500 0.0000 0.0000; neighbours 4 H at 1.03 Å
O ×8 at 0.0000 0.6370 0.3645; neighbours 1 P at 1.51 Å
Volume 82.9 Å³ per formula unit, formation energy -198 kcal/mol

### Nd6Fe13Si
Space group I4/mcm (No. 140), 80 atoms in the conventional cell
Cell: a = 8.002 Å, c = 22.560 Å
Nd ×16 at 0.1660 0.3340 0.1916; neighbours 4 Fe at 2.94–3.27 Å, 10 Nd at 3.25–4.22 Å, 2 Si at 3.26 Å
Nd ×8 at 0.0000 0.0000 0.1112; neighbours 12 Fe at 3.06–3.23 Å, 1 Si at 3.13 Å, 5 Nd at 3.49–5.02 Å
Fe ×4 at 0.5000 0.0000 0.0000; neighbours 12 Fe at 2.40–2.55 Å
Fe ×16 at 0.3857 0.1143 0.0977; neighbours 7 Fe at 2.49–2.65 Å, 5 Nd at 3.11–3.27 Å
Fe ×16 at 0.7920 0.0666 0.5000; neighbours 11 Fe at 2.40–3.49 Å, 2 Nd at 3.06 Å
Fe ×16 at 0.8217 0.6783 0.0613; neighbours 9 Fe at 2.45–2.77 Å, 3 Nd at 2.94–3.15 Å
Si ×4 at 0.0000 0.0000 0.2500; neighbours 10 Nd at 3.13–3.26 Å
Volume 361.1 Å³ per formula unit, formation energy -35 kcal/mol
Same arrangement of atoms: Pr6Fe13Cd, Nd6Fe13Cd, Pr6Fe13Si, Nd6Fe13Au